Relaxed crystal structures (calculated, machine-learned potential, ±0.03 eV/atom)

### Fe3P2O8
Space group P2_1/c (No. 14), 26 atoms in the conventional cell
Cell: a = 5.999 Å, b = 4.763 Å, c = 10.377 Å, β = 91.06 °
Fe ×4 at 0.7636 0.9846 0.2182; neighbours 6 O at 2.03–2.38 Å
Fe ×2 at 0.5000 0.0000 0.5000; neighbours 6 O at 2.08–2.17 Å
P ×4 at 0.7395 0.4335 0.3999; neighbours 4 O at 1.53–1.57 Å
O ×4 at 0.7480 0.1825 0.0376; neighbours 1 P at 1.53 Å, 2 Fe at 2.10–2.15 Å
O ×4 at 0.2786 0.2466 0.6032; neighbours 1 P at 1.53 Å, 2 Fe at 2.08–2.17 Å
O ×4 at 0.5286 0.2865 0.3379; neighbours 1 P at 1.57 Å, 3 Fe at 2.07–2.38 Å
O ×4 at 0.9302 0.1759 0.8176; neighbours 1 P at 1.53 Å, 2 Fe at 2.03–2.15 Å
Volume 148.2 Å³ per formula unit, formation energy -2.159 eV/atom

### Fe3P2O11
Space group P1 (No. 1), 64 atoms in the conventional cell
Cell: a = 7.793 Å, b = 9.238 Å, c = 9.383 Å, α = 90.04 °, β = 90.17 °, γ = 90.05 °
Fe: neighbours 6 O at 1.66–2.30 Å
P: neighbours 4 O at 1.50–1.59 Å
O: neighbours 1 to 2 Fe at 1.66–2.30 Å, 0 to 1 P at 1.50–1.59 Å
Volume 168.9 Å³ per formula unit, formation energy -1.729 eV/atom

### Fe3P4O14
Space group P-1 (No. 2), 21 atoms in the conventional cell
Cell: a = 5.767 Å, b = 6.631 Å, c = 7.348 Å, α = 74.47 °, β = 74.18 °, γ = 71.94 °
Fe ×2 at 0.7470 0.5446 0.6586; neighbours 5 O at 1.88–2.06 Å
Fe ×1 at 0.0000 0.0000 0.0000; neighbours 4 O at 1.98–2.12 Å
P ×2 at 0.2027 0.7182 0.6678; neighbours 4 O at 1.48–1.60 Å
P ×2 at 0.3751 0.3049 0.9357; neighbours 4 O at 1.49–1.60 Å
O ×2 at 0.4671 0.7017 0.5493; neighbours 1 P at 1.52 Å, 1 Fe at 1.88 Å
O ×2 at 0.7340 0.8451 0.1139; neighbours 1 P at 1.49 Å, 1 Fe at 1.98 Å
O ×2 at 0.9277 0.3770 0.4390; neighbours 1 P at 1.57 Å, 2 Fe at 1.99–2.06 Å
O ×2 at 0.3425 0.2872 0.1497; neighbours 1 P at 1.51 Å, 1 Fe at 1.89 Å
O ×2 at 0.0614 0.9274 0.7238; neighbours 1 P at 1.48 Å, 1 Fe at 2.12 Å
O ×2 at 0.2200 0.5476 0.8665; neighbours 2 P at 1.60 Å
O ×2 at 0.6483 0.2956 0.8328; neighbours 1 P at 1.54 Å, 1 Fe at 1.93 Å
Volume 251.8 Å³ per formula unit, formation energy -2.198 eV/atom

Relaxed crystal structure

FeP3O9
Space group Cc (No. 9), 156 atoms in the conventional cell
Cell: a = 13.112 Å, b = 19.032 Å, c = 9.393 Å, β = 127.04 °
Fe ×4 at 0.3465 0.4217 0.0720; neighbours 6 O at 1.97–2.00 Å
Fe ×4 at 0.3263 0.2567 0.5365; neighbours 6 O at 1.98–1.99 Å
Fe ×4 at 0.8488 0.4104 0.5750; neighbours 6 O at 1.96–2.01 Å
P ×4 at 0.7095 0.0309 0.7485; neighbours 4 O at 1.49–1.59 Å
P ×4 at 0.1983 0.1988 0.7244; neighbours 4 O at 1.48–1.58 Å
P ×4 at 0.1940 0.1381 0.2270; neighbours 4 O at 1.48–1.58 Å
P ×4 at 0.6133 0.4792 0.8500; neighbours 4 O at 1.48–1.58 Å
P ×4 at 0.0989 0.3134 0.8288; neighbours 4 O at 1.48–1.59 Å
P ×4 at 0.9904 0.4731 0.4078; neighbours 4 O at 1.48–1.59 Å
P ×4 at 0.0694 0.3554 0.2777; neighbours 4 O at 1.48–1.59 Å
P ×4 at 0.9751 0.1945 0.8754; neighbours 4 O at 1.48–1.59 Å
P ×4 at 0.4769 0.3633 0.8847; neighbours 4 O at 1.48–1.58 Å
O ×4 at 0.1077 0.4082 0.1857; neighbours 2 P at 1.59 Å
O ×4 at 0.1844 0.3677 0.9600; neighbours 1 P at 1.48 Å, 1 Fe at 2.00 Å
O ×4 at 0.3772 0.3922 0.8971; neighbours 1 P at 1.49 Å, 1 Fe at 1.99 Å
O ×4 at 0.1852 0.3258 0.4434; neighbours 1 P at 1.48 Å, 1 Fe at 1.99 Å
O ×4 at 0.7977 0.2901 0.1976; neighbours 1 P at 1.48 Å, 1 Fe at 1.98 Å
O ×4 at 0.8944 0.4648 0.4420; neighbours 1 P at 1.48 Å, 1 Fe at 1.97 Å
O ×4 at 0.9962 0.4015 0.3292; neighbours 2 P at 1.57 Å
O ×4 at 0.3194 0.4460 0.2525; neighbours 1 P at 1.49 Å, 1 Fe at 1.99 Å
O ×4 at 0.9744 0.3072 0.1341; neighbours 1 P at 1.48 Å, 1 Fe at 1.99 Å
O ×4 at 0.1829 0.2710 0.7906; neighbours 2 P at 1.57 Å
O ×4 at 0.8005 0.3612 0.7124; neighbours 1 P at 1.48 Å, 1 Fe at 1.98 Å
O ×4 at 0.7121 0.4772 0.5034; neighbours 1 P at 1.48 Å, 1 Fe at 1.96 Å
O ×4 at 0.1287 0.4757 0.5928; neighbours 2 P at 1.58 Å
O ×4 at 0.9790 0.3358 0.6555; neighbours 1 P at 1.49 Å, 1 Fe at 1.99 Å
O ×4 at 0.0675 0.2597 0.9278; neighbours 2 P at 1.59 Å
O ×4 at 0.5619 0.3574 0.5358; neighbours 2 P at 1.57 Å
O ×4 at 0.5615 0.3080 0.0388; neighbours 2 P at 1.58 Å
O ×4 at 0.7203 0.3581 0.3480; neighbours 1 P at 1.48 Å, 1 Fe at 2.01 Å
O ×4 at 0.9729 0.4679 0.7919; neighbours 1 P at 1.48 Å, 1 Fe at 2.00 Å
O ×4 at 0.3631 0.2871 0.3703; neighbours 1 P at 1.48 Å, 1 Fe at 1.98 Å
O ×4 at 0.7419 0.0014 0.9176; neighbours 1 P at 1.49 Å, 1 Fe at 1.97 Å
O ×4 at 0.4469 0.3379 0.2111; neighbours 1 P at 1.49 Å, 1 Fe at 1.98 Å
O ×4 at 0.4339 0.3313 0.7130; neighbours 1 P at 1.48 Å, 1 Fe at 1.98 Å
O ×4 at 0.6994 0.3091 0.8478; neighbours 1 P at 1.48 Å, 1 Fe at 1.98 Å
O ×4 at 0.6815 0.4376 0.7833; neighbours 2 P at 1.58 Å
O ×4 at 0.5799 0.4220 0.9385; neighbours 2 P at 1.58 Å
O ×4 at 0.4973 0.4865 0.1952; neighbours 1 P at 1.48 Å, 1 Fe at 2.00 Å
Volume 155.9 Å³ per formula unit, formation energy -2.327 eV/atom